# Reaction energies between solids at 0 K (computed)

3 K2Te + 2 GaI3 -> 6 KI + Ga2Te3   -690 ± 50 kJ/mol
3 MgO + Sc2S3 -> 3 MgS + Sc2O3   -54 ± 20 kJ/mol

# Lowest-energy products of mixtures of solids, 0 K

K2Te + Zn: no products of lower energy found
As2Te3 + 2 Nd ⟶ 2 As + Nd2Te3   -198 ± 6 kcal/mol
Er2O3 + HgO: no products of lower energy found
3 CdO + 2 Ce ⟶ 3 Cd + Ce2O3   -248 ± 4 kcal/mol
Dy2Te3 + Ga2Te3: no products of lower energy found
12 Yb2Se3 + 3 Cr ⟶ Cr3Se4 + 8 Yb3Se4   -77 ± 40 kcal/mol
NiI2 + ErI3: no products of lower energy found
3 TiI4 + 4 Ho ⟶ 3 Ti + 4 HoI3   -277 ± 9 kcal/mol
PdTe + RuTe2: no products of lower energy found
PtI4 + SbI3: no products of lower energy found